## Relaxed crystal structure (calculated, ±0.05 eV per atom)

Os3B
Space group P-1 (No. 2), 8 atoms in the conventional cell
Cell: a = 4.142 Å, b = 4.980 Å, c = 5.603 Å, α = 104.30 °, β = 99.85 °, γ = 113.31 °
B ×2 at 0.4523 0.1788 0.5155; neighbours 1 B at 1.95 Å, 7 Os at 2.20–2.39 Å
Os ×2 at 0.9281 0.1971 0.3786; neighbours 3 B at 2.21 Å, 12 Os at 2.62–3.46 Å
Os ×2 at 0.8223 0.2028 0.8671; neighbours 2 B at 2.22 Å, 13 Os at 2.60–3.46 Å
Os ×2 at 0.5015 0.5880 0.8109; neighbours 2 B at 2.20–2.39 Å, 12 Os at 2.48–3.39 Å
Volume 49.0 Å³ per formula unit, formation energy 1.10 eV per formula unit


## Relaxed crystal structure (±0.03 eV per atom)

### Mg2SmW3S8
Space group R3m (No. 160), 42 atoms in the conventional cell
Cell: a = 7.054 Å, c = 19.039 Å
Sm ×3 at 0.3333 0.6667 0.1422; neighbours 6 S at 2.65–2.78 Å
Mg ×3 at 0.6667 0.3333 0.2273; neighbours 4 S at 2.30–2.54 Å
Mg ×3 at 0.0000 0.0000 0.1425; neighbours 4 S at 2.47–2.50 Å
W ×9 at 0.5292 0.0584 0.0047; neighbours 6 S at 2.39–2.69 Å
S ×3 at 0.6667 0.3333 0.0937; neighbours 3 W at 2.39 Å, 1 Mg at 2.54 Å
S ×9 at 0.1568 0.3137 0.0610; neighbours 1 Mg at 2.47 Å, 2 W at 2.52 Å, 1 Sm at 2.65 Å
S ×9 at 0.4825 0.5175 0.2522; neighbours 1 Mg at 2.30 Å, 2 W at 2.40 Å, 1 Sm at 2.78 Å
S ×3 at 0.0000 0.0000 0.2740; neighbours 1 Mg at 2.50 Å, 3 W at 2.69 Å
Volume 273.4 Å³ per formula unit, formation energy -14.81 eV per formula unit